## Coordination of Mo by F alone, 74 crystal sites (calculated, from a machine-learned potential)

- 6: share 85%
- 7: share 15%


## Polymorphs of MoF6 (±1.1 kcal/mol)

A) Im-3m, 126.8 Å³ per formula unit, relative energy 5.3 kcal/mol; a = 6.330 Å
   Mo (0.000, 0.000, 0.000): 6 F at 1.82 Å
   F (0.000, 0.713, 0.000): 1 Mo at 1.82 Å
B) Pnma, 96.5 Å³ per formula unit, relative energy 0.0 kcal/mol; a = 9.284 Å, b = 8.482 Å, c = 4.903 Å
   Mo (0.373, 0.750, 0.586): 6 F at 1.82 Å
   F (0.512, 0.250, 0.713): 1 Mo at 1.82 Å
   F (0.239, 0.402, 0.932): 1 Mo at 1.82 Å
   F (0.743, 0.250, 0.113): 1 Mo at 1.82 Å
   F (0.985, 0.599, 0.759): 1 Mo at 1.82 Å


## Polymorphs of MgMoF5 (±5 kJ/mol)

a) C2/c, 92.4 Å³ per formula unit, energy above the lowest 0.0 kJ/mol; a = 8.593 Å, b = 6.353 Å, c = 7.497 Å, β = 115.4 °
   Mg (0.500, 0.021, 0.750): 5 F at 1.90–2.16 Å
   Mo (0.500, 0.500, 0.500): 6 F at 2.02–2.07 Å
   F (0.500, 0.639, 0.250): 2 Mo at 2.07 Å, 1 Mg at 2.16 Å
   F (0.257, 0.954, 0.143): 1 Mg at 1.90 Å, 1 Mo at 2.02 Å
   F (0.520, 0.190, 0.449): 1 Mg at 1.96 Å, 1 Mo at 2.03 Å
b) P2_1/c, 92.0 Å³ per formula unit, energy above the lowest 5.1 kJ/mol; a = 5.090 Å, b = 10.029 Å, c = 7.614 Å, β = 108.7 °
   Mg (0.518, 0.006, 0.714): 6 F at 1.91–2.41 Å
   Mo (0.100, 0.759, 0.867): 6 F at 1.99–2.08 Å
   F (0.416, 0.886, 0.880): 1 Mg at 1.93 Å, 1 Mo at 2.03 Å
   F (0.355, 0.603, 0.986): 2 Mg at 1.99–2.07 Å, 1 Mo at 2.05 Å
   F (0.141, 0.413, 0.746): 1 Mg at 1.91 Å, 1 Mo at 1.99 Å
   F (0.235, 0.138, 0.670): 1 Mg at 1.91 Å, 1 Mo at 2.04 Å
   F (0.142, 0.670, 0.630): 2 Mo at 2.07 Å, 1 Mg at 2.41 Å